Lowest-energy products of mixtures of solids, 0 K (computed)

TiO2 + OsO2: no products of lower energy found

Tm2O3 + Er2O3: no products of lower energy found

2 Bi2S3 + 3 W ⟶ 4 Bi + 3 WS2
Formation energies (eV): Bi2S3 -1.491; W 0.000; Bi 0.000; WS2 -2.688.
ΔE = 4×(0.000) + 3×(-2.688) − 2×(-1.491) − 3×(0.000) ≈ -5.08 ± 0.4 eV

ScF3 + CeF3: no products of lower energy found

PmBr3 + 3 K ⟶ Pm + 3 KBr
Formation energies (eV): PmBr3 -8.25; K 0.00; Pm 0.00; KBr -4.01.
ΔE = 1×(0.00) + 3×(-4.01) − 1×(-8.25) − 3×(0.00) = -3.78 ± 0.14 eV

TlCl + Tc: no products of lower energy found

* * *

BeI2 + Ba ⟶ Be + BaI2   -400 ± 8 kJ/mol
3 MoCl4 + 4 Ac ⟶ 3 Mo + 4 AcCl3   -3048 ± 40 kJ/mol
TlBr3 + RbBr: no products of lower energy found
NiBr2 + BiBr3: no products of lower energy found
3 ReCl4 + 3 Pb ⟶ Re + 3 PbCl2 + 2 ReCl3   -636 ± 30 kJ/mol
OsCl4 + GdCl3: no products of lower energy found
3 PbO + 2 Al ⟶ 3 Pb + Al2O3   -1033 ± 15 kJ/mol
SmI3 + HgI2: no products of lower energy found

* * *

Nd2S3 + Hg: no products of lower energy found
EuTe + GeTe: no products of lower energy found
MnSe + Cd: no products of lower energy found

* * *

FeCl2 + MoCl6 = FeCl3 + MoCl5
Formation energies (kJ/mol): FeCl2 -345; MoCl6 -522; FeCl3 -409; MoCl5 -509.
ΔE = 1×(-409) + 1×(-509) − 1×(-345) − 1×(-522) = -51 ± 7 kJ/mol

ZrBr4 + FeBr3: no products of lower energy found

SmBr3 + BiBr3: no products of lower energy found

4 VCl5 + 5 Th = 4 V + 5 ThCl4
Formation energies (kJ/mol): VCl5 -599.3; Th 0.0; V 0.0; ThCl4 -1201.4.
ΔE = 4×(0.0) + 5×(-1201.4) − 4×(-599.3) − 5×(0.0) ≈ -3610 ± 60 kJ/mol

Rb2Te + Hg: no products of lower energy found

2 In2S3 + Bi2S3 = In4Bi2S9
Formation energies (kJ/mol): In2S3 -357.7; Bi2S3 -143.8; In4Bi2S9 -867.1.
ΔE = 1×(-867.1) − 2×(-357.7) − 1×(-143.8) ≈ -8 ± 30 kJ/mol

OsTe2 + PdTe2: no products of lower energy found

3 PuF4 + 4 Ho = 3 Pu + 4 HoF3
Formation energies (kJ/mol): PuF4 -1832.6; Ho 0.0; Pu 0.0; HoF3 -1703.2.
ΔE = 3×(0.0) + 4×(-1703.2) − 3×(-1832.6) − 4×(0.0) ≈ -1315 ± 40 kJ/mol